# Polymorphs of LiSr4Y2Ru2O12 (calculated, from a machine-learned potential, ±14 kJ/mol)

a) P1, 275.1 Å³ per formula unit, energy above the lowest 18.6 kJ/mol
   Sr: 9 O at 2.44–3.29 Å
   Li: 4 O at 1.85–2.13 Å
   Y: 6 O at 2.12–2.42 Å
   Ru: 6 O at 1.93–2.05 Å
   O: 0 to 1 Li at 1.85–2.13 Å, 1 Ru at 1.93–2.05 Å, 1 Y at 2.12–2.42 Å, 3 Sr at 2.44–3.29 Å

b) P1, 277.2 Å³ per formula unit, energy above the lowest 26.1 kJ/mol
   Sr: 8 to 10 O at 2.34–3.35 Å
   Li: 3 O at 1.76–1.81 Å
   Y: 6 O at 2.11–2.31 Å
   Ru: 6 O at 1.94–2.05 Å
   O: 1 Ru at 1.94–2.05 Å, 1 Y at 2.11–2.31 Å, 2 to 4 Sr at 2.34–3.35 Å, 0 to 1 Li at 1.76–1.81 Å

c) P1, 275.8 Å³ per formula unit, energy above the lowest 0.0 kJ/mol
   Sr: 10 to 11 O at 2.45–3.38 Å
   Li: 4 O at 1.81–2.03 Å
   Y: 6 O at 2.18–2.28 Å
   Ru: 6 O at 1.93–2.07 Å
   O: 1 Ru at 1.93–2.07 Å, 1 Y at 2.18–2.28 Å, 3 to 4 Sr at 2.45–3.38 Å, 0 to 1 Li at 1.81–2.03 Å

* * *

# Polymorphs of LiSrAl2B2O7 (±2 kcal/mol)

a) C2, 162.4 Å³ per formula unit, relative energy 0.0 kcal/mol
   Sr: 10 O at 2.56–3.14 Å
   Li: 3 O at 1.88–2.14 Å
   Al: 4 O at 1.72–1.79 Å
   B: 3 O at 1.36–1.39 Å
   O: 0 to 1 B at 1.36–1.39 Å, 1 to 2 Al at 1.72–1.79 Å, 0 to 2 Sr at 2.56–3.14 Å, 0 to 1 Li at 1.88–2.14 Å

b) C2, 168.1 Å³ per formula unit, relative energy 2.4 kcal/mol
   Sr: 10 O at 2.56–3.26 Å
   Li: 3 O at 1.89–2.33 Å
   Al: 4 O at 1.71–1.79 Å
   B: 3 O at 1.37–1.38 Å
   O: 0 to 1 B at 1.37–1.38 Å, 1 to 2 Al at 1.71–1.79 Å, 0 to 2 Sr at 2.56–3.26 Å, 0 to 1 Li at 1.89–2.33 Å

c) R3, 169.1 Å³ per formula unit, relative energy 36.2 kcal/mol
   Sr: 12 O at 2.47–3.29 Å
   Li: 6 O at 1.99–2.18 Å
   Al: 4 O at 1.64–1.80 Å
   B: 3 O at 1.38–1.48 Å
   O: 0 to 1 B at 1.38–1.48 Å, 1 to 2 Al at 1.64–1.80 Å, 0 to 1 Li at 1.99–2.18 Å, 0 to 2 Sr at 2.47–3.29 Å